# Crystal structures (calculated, ±5 kJ/mol per atom)

### NdHS3O11
Space group P2_1/c (No. 14), 64 atoms in the conventional cell
Cell: a = 8.512 Å, b = 10.498 Å, c = 11.835 Å, β = 125.99 °
Nd ×4 at 0.7571 0.1717 0.7750; neighbours 8 O at 2.35–2.48 Å
H ×4 at 0.2582 0.4203 0.3182; neighbours 1 O at 0.99 Å
S ×4 at 0.7723 0.6887 0.9196; neighbours 4 O at 1.43–1.63 Å
S ×4 at 0.6462 0.4401 0.9259; neighbours 4 O at 1.44–1.62 Å
S ×4 at 0.1552 0.5575 0.3906; neighbours 4 O at 1.45–1.54 Å
O ×4 at 0.8272 0.6459 0.8325; neighbours 1 S at 1.43 Å
O ×4 at 0.7498 0.3680 0.8857; neighbours 1 S at 1.44 Å, 1 Nd at 2.46 Å
O ×4 at 0.7678 0.0936 0.9678; neighbours 1 S at 1.45 Å, 1 Nd at 2.38 Å
O ×4 at 0.5394 0.9853 0.6916; neighbours 1 S at 1.44 Å, 1 Nd at 2.47 Å
O ×4 at 0.3578 0.8818 0.4661; neighbours 1 S at 1.44 Å, 1 Nd at 2.48 Å
O ×4 at 0.2985 0.4560 0.4091; neighbours 1 H at 0.99 Å, 1 S at 1.54 Å
O ×4 at 0.4243 0.2365 0.6556; neighbours 1 S at 1.45 Å, 1 Nd at 2.40 Å
O ×4 at 0.1550 0.6618 0.3106; neighbours 1 S at 1.45 Å, 1 Nd at 2.35 Å
O ×4 at 0.0372 0.0013 0.1835; neighbours 1 S at 1.45 Å, 1 Nd at 2.37 Å
O ×4 at 0.9100 0.7709 0.0319; neighbours 1 S at 1.43 Å, 1 Nd at 2.45 Å
O ×4 at 0.2220 0.0649 0.4952; neighbours 2 S at 1.62 Å
Volume 213.9 Å³ per formula unit, formation energy -2951 kJ/mol

---

### Mo2NiB2
Space group Immm (No. 71), 10 atoms in the conventional cell
Cell: a = 3.176 Å, b = 4.544 Å, c = 7.074 Å
Ni ×2 at 0.5000 0.0000 0.5000; neighbours 4 B at 2.09 Å, 8 Mo at 2.65–2.68 Å
B ×4 at 0.0000 0.7023 0.5000; neighbours 1 B at 1.84 Å, 2 Ni at 2.09 Å, 6 Mo at 2.32–2.52 Å
Mo ×4 at 0.5000 0.5000 0.7000; neighbours 6 B at 2.32–2.52 Å, 4 Ni at 2.65–2.68 Å, 7 Mo at 2.83–3.18 Å
Volume 51.0 Å³ per formula unit, formation energy -234 kJ/mol

---

### LuPtGe
Space group Pnma (No. 62), 12 atoms in the conventional cell
Cell: a = 6.798 Å, b = 4.282 Å, c = 7.465 Å
Lu ×4 at 0.9978 0.2500 0.7966; neighbours 6 Pt at 2.92–3.17 Å, 6 Ge at 2.95–3.16 Å, 6 Lu at 3.47–4.28 Å
Ge ×4 at 0.1910 0.7500 0.5899; neighbours 4 Pt at 2.50–2.69 Å, 6 Lu at 2.95–3.16 Å
Pt ×4 at 0.2947 0.7500 0.9164; neighbours 4 Ge at 2.50–2.69 Å, 6 Lu at 2.92–3.17 Å
Volume 54.3 Å³ per formula unit, formation energy -340 kJ/mol

---

### Li7CoMn4O12
Space group C2 (No. 5), 48 atoms in the conventional cell
Cell: a = 9.538 Å, b = 8.431 Å, c = 5.037 Å, β = 98.18 °
Li ×4 at 0.7380 0.8313 0.2542; neighbours 6 O at 2.02–2.19 Å
Li ×4 at 0.2472 0.1692 0.7515; neighbours 6 O at 2.04–2.22 Å
Li ×4 at 0.2554 0.9967 0.2672; neighbours 6 O at 2.01–2.33 Å
Li ×2 at 0.5000 0.8325 0.5000; neighbours 6 O at 2.02–2.12 Å
Mn ×2 at 0.5000 0.5062 0.5000; neighbours 6 O at 1.86–1.94 Å
Mn ×2 at 0.5000 0.9948 0.0000; neighbours 6 O at 1.86–1.95 Å
Mn ×2 at 0.5000 0.3322 0.0000; neighbours 6 O at 1.92–2.15 Å
Mn ×2 at 0.5000 0.1645 0.5000; neighbours 6 O at 1.90–2.13 Å
Co ×2 at 0.5000 0.6684 0.0000; neighbours 6 O at 1.91–1.96 Å
O ×4 at 0.3819 0.3364 0.6036; neighbours 3 Mn at 1.94–2.15 Å, 3 Li at 2.05–2.11 Å
O ×4 at 0.3854 0.8359 0.1082; neighbours 1 Mn at 1.86 Å, 1 Co at 1.91 Å, 4 Li at 2.03–2.12 Å
O ×4 at 0.3825 0.1659 0.1064; neighbours 3 Mn at 1.92–2.13 Å, 3 Li at 2.05–2.17 Å
O ×4 at 0.3885 0.6555 0.6431; neighbours 1 Mn at 1.86 Å, 1 Co at 1.96 Å, 4 Li at 2.01–2.22 Å
O ×4 at 0.3897 0.0082 0.6477; neighbours 2 Mn at 1.90–1.93 Å, 4 Li at 2.02–2.15 Å
O ×4 at 0.8932 0.0015 0.1432; neighbours 1 Co at 1.94 Å, 2 Mn at 1.94 Å, 3 Li at 2.07–2.33 Å
Volume 200.5 Å³ per formula unit, formation energy -4870 kJ/mol

---

### CoCl2O2
Space group Cmmm (No. 65), 10 atoms in the conventional cell
Cell: a = 6.690 Å, b = 7.532 Å, c = 3.383 Å
Co ×2 at 0.0000 0.0000 0.0000; neighbours 2 O at 1.66 Å, 4 Cl at 2.34 Å
Cl ×4 at 0.7585 0.0000 0.5000; neighbours 2 Co at 2.34 Å
O ×4 at 0.5000 0.2796 0.0000; neighbours 1 Co at 1.66 Å
Volume 85.2 Å³ per formula unit, formation energy -17 kJ/mol

---

### Ba2Ga6O11
Space group Pnnm (No. 58), 76 atoms in the conventional cell
Cell: a = 5.074 Å, b = 22.879 Å, c = 8.767 Å
Ba ×4 at 0.3937 0.6401 0.0000; neighbours 9 O at 2.61–3.45 Å
Ba ×4 at 0.4676 0.6548 0.5000; neighbours 10 O at 2.72–3.31 Å
Ga ×2 at 0.0000 0.5000 0.0000; neighbours 6 O at 1.95–1.98 Å
Ga ×4 at 0.5000 0.5000 0.1672; neighbours 6 O at 1.97–2.00 Å
Ga ×2 at 0.5000 0.5000 0.5000; neighbours 6 O at 1.96–2.07 Å
Ga ×8 at 0.9900 0.5730 0.3207; neighbours 4 O at 1.81–1.87 Å
Ga ×8 at 0.8858 0.7133 0.7940; neighbours 4 O at 1.82–1.85 Å
O ×4 at 0.6720 0.5442 0.0000; neighbours 3 Ga at 1.95–1.98 Å, 1 Ba at 2.61 Å
O ×8 at 0.1778 0.5481 0.1574; neighbours 3 Ga at 1.81–1.98 Å, 1 Ba at 2.75 Å
O ×8 at 0.6440 0.5492 0.3366; neighbours 3 Ga at 1.84–2.00 Å, 1 Ba at 2.95 Å
O ×4 at 0.1728 0.5544 0.5000; neighbours 3 Ga at 1.87–2.07 Å, 1 Ba at 2.74 Å
O ×8 at 0.0073 0.6532 0.6779; neighbours 2 Ga at 1.82–1.84 Å, 3 Ba at 2.81–3.45 Å
O ×4 at 0.9395 0.7009 0.0000; neighbours 2 Ga at 1.85 Å, 3 Ba at 2.69–3.31 Å
O ×8 at 0.5267 0.7161 0.7630; neighbours 2 Ga at 1.84 Å, 2 Ba at 2.72–2.79 Å
Volume 254.4 Å³ per formula unit, formation energy -4650 kJ/mol

---

### Bi7Ti4NbO21
Space group C2 (No. 5), 132 atoms in the conventional cell
Cell: a = 57.812 Å, b = 5.431 Å, c = 5.385 Å, β = 95.15 °
Ti ×4 at 0.9273 0.4534 0.4291; neighbours 6 O at 1.76–2.29 Å
Ti ×4 at 0.5728 0.4537 0.0696; neighbours 6 O at 1.76–2.30 Å
Ti ×2 at 0.0000 0.4638 0.5000; neighbours 6 O at 1.82–2.05 Å
Ti ×2 at 0.0000 0.9638 0.0000; neighbours 6 O at 1.83–2.05 Å
Ti ×4 at 0.7881 0.9565 0.2844; neighbours 6 O at 1.78–2.24 Å
Nb ×4 at 0.7118 0.9560 0.2133; neighbours 6 O at 1.84–2.25 Å
Bi ×4 at 0.7493 0.5084 0.2616; neighbours 8 O at 2.22–2.65 Å
Bi ×4 at 0.8364 0.5141 0.3270; neighbours 6 O at 2.18–2.57 Å
Bi ×4 at 0.6638 0.5057 0.1297; neighbours 6 O at 2.18–2.59 Å
Bi ×4 at 0.8805 0.0138 0.4099; neighbours 6 O at 2.17–2.53 Å
Bi ×4 at 0.6201 0.0055 0.1337; neighbours 6 O at 2.19–2.63 Å
Bi ×4 at 0.9622 0.0061 0.4627; neighbours 6 O at 2.25–2.50 Å
Bi ×4 at 0.5378 0.0064 0.0348; neighbours 6 O at 2.25–2.50 Å
O ×4 at 0.7867 0.1323 0.5884; neighbours 1 Ti at 1.90 Å, 1 Nb at 2.05 Å, 1 Bi at 2.39 Å
O ×4 at 0.7130 0.1360 0.5175; neighbours 1 Nb at 1.90 Å, 1 Ti at 2.05 Å, 1 Bi at 2.49 Å
O ×4 at 0.9952 0.1792 0.7404; neighbours 2 Ti at 1.83–2.05 Å, 1 Bi at 2.50 Å
O ×4 at 0.5048 0.1790 0.2496; neighbours 2 Ti at 1.82–2.05 Å, 1 Bi at 2.50 Å
O ×4 at 0.8186 0.9407 0.2604; neighbours 1 Ti at 1.78 Å, 2 Bi at 2.44–2.55 Å
O ×4 at 0.6803 0.9483 0.1265; neighbours 1 Nb at 1.84 Å, 2 Bi at 2.57–2.59 Å
O ×4 at 0.9664 0.4135 0.3999; neighbours 2 Ti at 1.99–2.29 Å, 2 Bi at 2.25–2.39 Å
O ×4 at 0.5336 0.4131 0.9651; neighbours 2 Ti at 1.99–2.30 Å, 2 Bi at 2.25–2.39 Å
O ×4 at 0.9296 0.6404 0.1332; neighbours 2 Ti at 1.90–2.02 Å, 1 Bi at 2.28 Å
O ×4 at 0.5703 0.6401 0.7688; neighbours 2 Ti at 1.90–2.02 Å, 1 Bi at 2.28 Å
O ×4 at 0.7790 0.7176 0.9953; neighbours 1 Nb at 1.92 Å, 1 Ti at 2.06 Å, 2 Bi at 2.58 Å
O ×4 at 0.7209 0.7148 0.9408; neighbours 1 Ti at 1.90 Å, 1 Nb at 2.07 Å, 2 Bi at 2.53–2.65 Å
O ×4 at 0.8971 0.4441 0.4528; neighbours 1 Ti at 1.76 Å, 2 Bi at 2.53 Å
O ×4 at 0.6029 0.4538 0.1524; neighbours 1 Ti at 1.76 Å, 2 Bi at 2.49–2.63 Å
O ×4 at 0.9372 0.2109 0.7135; neighbours 2 Ti at 1.94–2.06 Å, 2 Bi at 2.35–2.48 Å
O ×4 at 0.5630 0.2112 0.3353; neighbours 2 Ti at 1.94–2.06 Å, 2 Bi at 2.36–2.48 Å
O ×4 at 0.8583 0.7355 0.1055; neighbours 4 Bi at 2.18–2.50 Å
O ×4 at 0.6417 0.7366 0.8769; neighbours 4 Bi at 2.18–2.43 Å
O ×4 at 0.7500 0.9126 0.3236; neighbours 2 Bi at 2.22–2.29 Å, 1 Ti at 2.24 Å, 1 Nb at 2.25 Å
O ×4 at 0.8582 0.2380 0.6229; neighbours 4 Bi at 2.17–2.45 Å
O ×4 at 0.6418 0.2366 0.3943; neighbours 4 Bi at 2.19–2.47 Å
Volume 421.0 Å³ per formula unit, formation energy -6907 kJ/mol

---

### LiYZn2
Space group Immm (No. 71), 8 atoms in the conventional cell
Cell: a = 4.756 Å, b = 4.769 Å, c = 6.712 Å
Li ×2 at 0.5000 0.5000 0.0000; neighbours 8 Zn at 2.91 Å, 6 Y at 3.36 Å
Y ×2 at 0.5000 0.5000 0.5000; neighbours 8 Zn at 2.91 Å, 6 Li at 3.36 Å
Zn ×4 at 0.5000 0.0000 0.7489; neighbours 4 Li at 2.91 Å, 4 Y at 2.91 Å
Volume 76.1 Å³ per formula unit, formation energy -89 kJ/mol